Relaxed crystal structures (calculated, ±1.5 kcal/mol per atom)

### Cs
Space group Immm (No. 71), 2 atoms in the conventional cell
Cell: a = 5.483 Å, b = 5.502 Å, c = 7.412 Å
Cs ×2 at 0.0000 0.0000 0.5000; neighbours 12 Cs at 5.37–5.50 Å
Volume 111.8 Å³ per formula unit, formation energy 0 kcal/mol

### ThCoSi3
Space group I4mm (No. 107), 10 atoms in the conventional cell
Cell: a = 4.149 Å, c = 9.441 Å
Th ×2 at 0.0000 0.0000 0.0044; neighbours 13 Si at 3.03–3.95 Å, 5 Co at 3.23–3.29 Å, 4 Th at 4.15 Å
Co ×2 at 0.5000 0.5000 0.1627; neighbours 5 Si at 2.26 Å, 5 Th at 3.23–3.29 Å
Si ×2 at 0.0000 0.0000 0.4228; neighbours 1 Co at 2.26 Å, 4 Si at 2.57 Å, 5 Th at 3.03–3.95 Å
Si ×4 at 0.5000 0.0000 0.2626; neighbours 2 Co at 2.28 Å, 2 Si at 2.57 Å, 4 Th at 3.08–3.20 Å
Volume 81.2 Å³ per formula unit, formation energy −78 kcal/mol

### Mg6YHf
Space group Amm2 (No. 38), 16 atoms in the conventional cell
Cell: a = 4.976 Å, b = 7.073 Å, c = 10.521 Å
Y ×2 at 0.5000 0.5000 0.3737; neighbours 12 Mg at 3.11–3.58 Å, 2 Hf at 3.64 Å
Hf ×2 at 0.0000 0.5000 0.1213; neighbours 12 Mg at 3.15–3.56 Å, 2 Y at 3.64 Å
Mg ×4 at 0.5000 0.7772 0.1449; neighbours 7 Mg at 3.01–3.35 Å, 2 Y at 3.11–3.26 Å, 2 Hf at 3.18 Å
Mg ×2 at 0.5000 0.5000 0.9261; neighbours 8 Mg at 3.02–3.35 Å, 2 Hf at 3.23 Å, 2 Y at 3.58 Å
Mg ×4 at 0.0000 0.7190 0.8532; neighbours 7 Mg at 3.03–3.32 Å, 2 Hf at 3.15–3.22 Å, 2 Y at 3.19 Å
Mg ×2 at 0.0000 0.5000 0.5842; neighbours 8 Mg at 3.01–3.23 Å, 2 Y at 3.33 Å, 2 Hf at 3.56 Å
Volume 185.1 Å³ per formula unit, formation energy 6 kcal/mol

### Cd2Sb2O7
Space group Imma (No. 74), 44 atoms in the conventional cell
Cell: a = 7.191 Å, b = 10.149 Å, c = 7.339 Å
Cd ×4 at 0.2500 0.2500 0.2500; neighbours 4 O at 2.38 Å
Cd ×4 at 0.0000 0.0000 0.5000; neighbours 6 O at 2.17–2.47 Å
Sb ×4 at 0.7500 0.7500 0.2500; neighbours 6 O at 1.93 Å
Sb ×4 at 0.0000 0.0000 0.0000; neighbours 6 O at 1.96–2.00 Å
O ×16 at 0.7932 0.8823 0.0631; neighbours 2 Sb at 1.94–1.96 Å, 1 Cd at 2.47 Å
O ×4 at 0.5000 0.2500 0.8473; neighbours 2 Sb at 1.93 Å
O ×8 at 0.0000 0.9028 0.7632; neighbours 1 Sb at 2.00 Å, 3 Cd at 2.17–2.38 Å
Volume 133.9 Å³ per formula unit, formation energy −413 kcal/mol

### Rb2CuNiF6
Space group I4/mmm (No. 139), 20 atoms in the conventional cell
Cell: a = 5.628 Å, c = 8.584 Å
Rb ×4 at 0.5000 0.0000 0.7500; neighbours 12 F at 2.82–2.93 Å
Cu ×2 at 0.5000 0.5000 0.0000; neighbours 6 F at 1.93–2.33 Å
Ni ×2 at 0.0000 0.0000 0.0000; neighbours 6 F at 1.97–2.05 Å
F ×8 at 0.2575 0.7425 0.0000; neighbours 1 Cu at 1.93 Å, 1 Ni at 2.05 Å, 4 Rb at 2.93 Å
F ×4 at 0.5000 0.5000 0.7290; neighbours 1 Ni at 1.97 Å, 1 Cu at 2.33 Å, 4 Rb at 2.82 Å
Volume 136.0 Å³ per formula unit, formation energy −579 kcal/mol

### U2W2C3
Space group C2/m (No. 12), 14 atoms in the conventional cell
Cell: a = 11.486 Å, b = 3.168 Å, c = 5.585 Å, β = 105.85 °
U ×4 at 0.3945 0.0000 0.6686; neighbours 5 C at 2.41–2.49 Å, 8 U at 3.17–4.69 Å, 7 W at 3.20–3.31 Å
W ×4 at 0.1537 0.0000 0.8698; neighbours 4 C at 2.08–2.17 Å, 4 W at 2.79–3.17 Å, 7 U at 3.20–3.31 Å
C ×4 at 0.2455 0.5000 0.7412; neighbours 3 W at 2.13–2.17 Å, 3 U at 2.41–2.45 Å
C ×2 at 0.5000 0.5000 0.0000; neighbours 2 W at 2.08 Å, 4 U at 2.49 Å
Volume 97.8 Å³ per formula unit, formation energy −44 kcal/mol

### Li8Fe7O15
Space group C2/m (No. 12), 60 atoms in the conventional cell
Cell: a = 14.963 Å, b = 3.956 Å, c = 8.845 Å, β = 100.73 °
Li ×4 at 0.1006 0.5000 0.8615; neighbours 6 O at 1.99–2.17 Å
Li ×4 at 0.4079 0.0000 0.7972; neighbours 6 O at 1.98–2.28 Å
Li ×4 at 0.0985 0.5000 0.5360; neighbours 6 O at 1.98–2.23 Å
Li ×4 at 0.2027 0.0000 0.7302; neighbours 6 O at 1.98–2.32 Å
Fe ×4 at 0.1990 0.0000 0.3999; neighbours 6 O at 1.95–2.10 Å
Fe ×4 at 0.2013 0.0000 0.0727; neighbours 6 O at 1.92–2.13 Å
Fe ×4 at 0.0056 0.0000 0.6639; neighbours 6 O at 1.98–2.13 Å
Fe ×2 at 0.5000 0.5000 0.0000; neighbours 6 O at 1.88–2.08 Å
O ×4 at 0.0050 0.5000 0.6709; neighbours 2 Fe at 1.98 Å, 4 Li at 1.99–2.17 Å
O ×2 at 0.5000 0.0000 0.0000; neighbours 2 Fe at 1.98 Å, 4 Li at 2.05–2.11 Å
O ×4 at 0.2871 0.0000 0.2628; neighbours 2 Fe at 1.92–1.95 Å, 4 Li at 1.98–2.23 Å
O ×4 at 0.2960 0.0000 0.9411; neighbours 3 Fe at 1.98 Å, 3 Li at 2.11–2.28 Å
O ×4 at 0.2968 0.0000 0.5891; neighbours 3 Fe at 1.98–2.01 Å, 3 Li at 2.05–2.24 Å
O ×4 at 0.0916 0.0000 0.8806; neighbours 3 Fe at 1.88–2.13 Å, 3 Li at 1.99–2.32 Å
O ×4 at 0.0955 0.0000 0.5229; neighbours 3 Li at 1.98–2.20 Å, 3 Fe at 2.00–2.05 Å
O ×4 at 0.0979 0.0000 0.2001; neighbours 2 Li at 1.98 Å, 4 Fe at 2.08–2.13 Å
Volume 257.2 Å³ per formula unit, formation energy −1325 kcal/mol

### C
Space group Cmmm (No. 65), 8 atoms in the conventional cell
Cell: a = 2.686 Å, b = 7.774 Å, c = 2.503 Å
C ×4 at 0.0000 0.3097 0.0000; neighbours 4 C at 1.49–1.63 Å
C ×4 at 0.0000 0.4144 0.5000; neighbours 3 C at 1.33–1.49 Å
Volume 6.5 Å³ per formula unit, formation energy 8 kcal/mol